## Crystal structures (computed, machine-learned potential, ±0.05 eV/atom)

### Lu2CoGa8
Space group P4/mmm (No. 123), 11 atoms in the conventional cell
Cell: a = 4.151 Å, c = 10.837 Å
Lu ×2 at 0.0000 0.0000 0.6924; neighbours 12 Ga at 2.91–2.94 Å, 1 Co at 3.33 Å, 5 Lu at 4.15–4.17 Å
Ga ×4 at 0.5000 0.0000 0.8813; neighbours 2 Co at 2.44 Å, 7 Ga at 2.57–2.94 Å, 2 Lu at 2.91 Å
Ga ×2 at 0.5000 0.0000 0.5000; neighbours 8 Ga at 2.94–2.96 Å, 4 Lu at 2.94 Å
Ga ×2 at 0.5000 0.5000 0.6947; neighbours 8 Ga at 2.90–2.96 Å, 4 Lu at 2.94 Å
Co ×1 at 0.0000 0.0000 0.0000; neighbours 8 Ga at 2.44 Å, 2 Lu at 3.33 Å
Volume 186.7 Å³ per formula unit, formation energy -0.517 eV/atom
Same arrangement of atoms: Tb2CoGa8, Lu2FeGa8, Tb2FeGa8, Sm2PdIn8

---

### Lu3CoGa5
Space group P-62m (No. 189), 9 atoms in the conventional cell
Cell: a = 6.765 Å, c = 4.106 Å
Lu ×3 at 0.5925 0.0000 0.0000; neighbours 2 Co at 2.76–4.01 Å, 10 Ga at 2.90–3.18 Å, 6 Lu at 3.55–4.11 Å
Ga ×3 at 0.2338 0.0000 0.5000; neighbours 2 Co at 2.59 Å, 4 Ga at 2.66–2.74 Å, 6 Lu at 3.15–3.18 Å
Ga ×2 at 0.3333 0.6667 0.5000; neighbours 3 Ga at 2.66 Å, 6 Lu at 2.90 Å
Co ×1 at 0.0000 0.0000 0.0000; neighbours 6 Ga at 2.59 Å, 6 Lu at 2.76–4.01 Å
Volume 162.7 Å³ per formula unit, formation energy -0.681 eV/atom

---

### CoLuGaO4
Space group R3m (No. 160), 21 atoms in the conventional cell
Cell: a = 3.393 Å, c = 25.056 Å
Lu ×3 at 0.6667 0.3333 0.3350; neighbours 7 O at 2.21–3.01 Å
Ga ×3 at 0.3333 0.6667 0.4533; neighbours 5 O at 1.89–1.96 Å
Co ×3 at 0.6667 0.3333 0.5482; neighbours 5 O at 1.98–2.33 Å
O ×3 at 0.6667 0.3333 0.6274; neighbours 1 Co at 1.98 Å, 3 Lu at 2.21 Å
O ×3 at 0.3333 0.6667 0.3777; neighbours 1 Ga at 1.89 Å, 3 Lu at 2.23 Å
O ×3 at 0.6667 0.3333 0.4553; neighbours 3 Ga at 1.96 Å, 1 Co at 2.33 Å, 1 Lu at 3.01 Å
O ×3 at 0.3333 0.6667 0.5300; neighbours 1 Ga at 1.92 Å, 3 Co at 2.01 Å
Volume 83.3 Å³ per formula unit, formation energy -2.578 eV/atom
Same arrangement of atoms: MgScAlO4, CoYbGaO4, ErMnFeO4